## Crystal structures (computed, from a machine-learned potential, ±0.03 eV per atom)

Li4CuP6O18
Space group P1 (No. 1), 29 atoms in the conventional cell
Cell: a = 6.958 Å, b = 7.469 Å, c = 7.655 Å, α = 115.92 °, β = 108.40 °, γ = 98.36 °
Li ×1 at 0.7951 0.0660 0.9142; neighbours 5 O at 1.99–2.21 Å
Li ×1 at 0.4046 0.1521 0.5850; neighbours 5 O at 1.95–2.22 Å
Li ×1 at 0.5070 0.4759 0.0069; neighbours 4 O at 2.00–2.05 Å
Li ×1 at 0.6120 0.8388 0.4329; neighbours 5 O at 1.99–2.47 Å
Cu ×1 at 0.2046 0.9306 0.0828; neighbours 5 O at 1.96–2.17 Å
P ×1 at 0.0050 0.2424 0.6745; neighbours 4 O at 1.47–1.61 Å
P ×1 at 0.6823 0.2291 0.3234; neighbours 4 O at 1.46–1.61 Å
P ×1 at 0.7966 0.5505 0.7530; neighbours 4 O at 1.48–1.60 Å
P ×1 at 0.2120 0.4497 0.2551; neighbours 4 O at 1.48–1.61 Å
P ×1 at 0.3099 0.7829 0.6706; neighbours 4 O at 1.48–1.61 Å
P ×1 at 0.9887 0.7492 0.3144; neighbours 4 O at 1.47–1.59 Å
O ×1 at 0.8542 0.0921 0.6875; neighbours 1 P at 1.48 Å, 2 Li at 1.99 Å
O ×1 at 0.5016 0.0841 0.3192; neighbours 1 P at 1.52 Å, 1 Cu at 2.00 Å, 2 Li at 2.22–2.47 Å
O ×1 at 0.9018 0.1999 0.4340; neighbours 2 P at 1.59–1.61 Å
O ×1 at 0.2331 0.2591 0.7391; neighbours 1 P at 1.47 Å, 2 Li at 1.95–2.05 Å
O ×1 at 0.6239 0.4457 0.7839; neighbours 1 P at 1.48 Å, 2 Li at 2.02–2.05 Å
O ×1 at 0.9986 0.4748 0.8062; neighbours 2 P at 1.59 Å
O ×1 at 0.6657 0.2210 0.1243; neighbours 1 P at 1.46 Å, 1 Li at 2.08 Å
O ×1 at 0.1280 0.2166 0.1404; neighbours 1 P at 1.48 Å, 1 Li at 2.15 Å, 1 Cu at 2.17 Å
O ×1 at 0.7206 0.4668 0.5025; neighbours 2 P at 1.60 Å
O ×1 at 0.2773 0.5424 0.5072; neighbours 2 P at 1.61 Å
O ×1 at 0.8911 0.7867 0.8753; neighbours 1 P at 1.50 Å, 1 Cu at 2.02 Å, 1 Li at 2.21 Å
O ×1 at 0.3234 0.8037 0.8754; neighbours 1 P at 1.48 Å, 1 Cu at 1.96 Å
O ×1 at 0.0085 0.5232 0.1900; neighbours 2 P at 1.59–1.60 Å
O ×1 at 0.3860 0.5577 0.2271; neighbours 1 P at 1.48 Å, 2 Li at 1.99–2.02 Å
O ×1 at 0.7606 0.7306 0.2448; neighbours 1 P at 1.47 Å, 2 Li at 1.99 Å
O ×1 at 0.0834 0.7988 0.5554; neighbours 2 P at 1.59 Å
O ×1 at 0.4831 0.9225 0.6671; neighbours 1 P at 1.49 Å, 3 Li at 2.10–2.15 Å
O ×1 at 0.1412 0.9072 0.3078; neighbours 1 P at 1.50 Å, 1 Cu at 1.98 Å, 1 Li at 2.09 Å
Volume 320.3 Å³ per formula unit, formation energy −69.92 eV per formula unit

Li2CuP4O12
Space group P-1 (No. 2), 19 atoms in the conventional cell
Cell: a = 5.127 Å, b = 6.876 Å, c = 7.010 Å, α = 107.79 °, β = 94.52 °, γ = 107.44 °
Li ×2 at 0.3407 0.2762 0.4343; neighbours 5 O at 1.94–2.17 Å
Cu ×1 at 0.0000 0.0000 0.0000; neighbours 4 O at 1.92 Å
P ×2 at 0.3357 0.7927 0.2070; neighbours 4 O at 1.46–1.60 Å
P ×2 at 0.1344 0.5770 0.7699; neighbours 4 O at 1.47–1.60 Å
O ×2 at 0.0345 0.2744 0.2013; neighbours 1 P at 1.51 Å, 1 Cu at 1.93 Å, 1 Li at 2.17 Å
O ×2 at 0.3022 0.5622 0.6090; neighbours 1 P at 1.47 Å, 2 Li at 1.94–2.05 Å
O ×2 at 0.6692 0.3615 0.0171; neighbours 2 P at 1.60 Å
O ×2 at 0.2844 0.9919 0.1889; neighbours 1 P at 1.51 Å, 1 Cu at 1.92 Å, 1 Li at 2.10 Å
O ×2 at 0.4101 0.1753 0.6592; neighbours 1 P at 1.46 Å, 1 Li at 1.95 Å
O ×2 at 0.0617 0.6623 0.2663; neighbours 2 P at 1.58 Å
Volume 220.5 Å³ per formula unit, formation energy −44.84 eV per formula unit